# Relaxed crystal structures (computed, ±5 kJ/mol per atom)

### Y3Tl5
Space group Cmcm (No. 63), 32 atoms in the conventional cell
Cell: a = 9.853 Å, b = 8.023 Å, c = 10.272 Å
Y ×8 at 0.2046 0.5000 0.5000; neighbours 10 Tl at 3.16–3.47 Å, 7 Y at 4.00–4.47 Å
Y ×4 at 0.5000 0.6190 0.7500; neighbours 9 Tl at 3.05–3.41 Å, 8 Y at 4.00–4.47 Å
Tl ×8 at 0.7196 0.2899 0.7500; neighbours 4 Tl at 3.05–3.26 Å, 6 Y at 3.08–3.47 Å
Tl ×4 at 0.5000 0.0049 0.7500; neighbours 5 Y at 3.10–3.26 Å, 6 Tl at 3.15–3.26 Å
Tl ×8 at 0.5000 0.3053 0.5408; neighbours 6 Y at 3.05–3.33 Å, 4 Tl at 3.05–3.23 Å
Volume 203.0 Å³ per formula unit, formation energy -404 kJ/mol

### Y3Tl
Space group P6_3/mmc (No. 194), 8 atoms in the conventional cell
Cell: a = 6.818 Å, c = 5.584 Å
Y ×6 at 0.3414 0.1707 0.7500; neighbours 8 Y at 3.33–3.49 Å, 4 Tl at 3.39–3.41 Å
Tl ×2 at 0.6667 0.3333 0.2500; neighbours 12 Y at 3.39–3.41 Å
Volume 112.4 Å³ per formula unit, formation energy -103 kJ/mol

### YTl
Space group Pm-3m (No. 221), 2 atoms in the conventional cell
Cell: a = 3.734 Å
Y ×1 at 0.0000 0.0000 0.0000; neighbours 8 Tl at 3.23 Å, 6 Y at 3.73 Å
Tl ×1 at 0.5000 0.5000 0.5000; neighbours 8 Y at 3.23 Å
Volume 52.0 Å³ per formula unit, formation energy -107 kJ/mol

### Y2ZnTl
Space group Fm-3m (No. 225), 16 atoms in the conventional cell
Cell: a = 7.321 Å
Y ×8 at 0.7500 0.7500 0.2500; neighbours 4 Tl at 3.17 Å, 4 Zn at 3.17 Å, 6 Y at 3.66 Å
Tl ×4 at 0.0000 0.0000 0.5000; neighbours 8 Y at 3.17 Å
Zn ×4 at 0.5000 0.5000 0.0000; neighbours 8 Y at 3.17 Å
Volume 98.1 Å³ per formula unit, formation energy -178 kJ/mol

### YbTl
Space group Pm-3m (No. 221), 2 atoms in the conventional cell
Cell: a = 3.811 Å
Yb ×1 at 0.5000 0.5000 0.5000; neighbours 8 Tl at 3.30 Å, 6 Yb at 3.81 Å
Tl ×1 at 0.0000 0.0000 0.0000; neighbours 8 Yb at 3.30 Å
Volume 55.4 Å³ per formula unit, formation energy -105 kJ/mol

### Yb2Tl
Space group Pnma (No. 62), 12 atoms in the conventional cell
Cell: a = 7.131 Å, b = 5.240 Å, c = 9.698 Å
Yb ×4 at 0.1746 0.2500 0.4303; neighbours 5 Tl at 3.16–3.96 Å, 8 Yb at 3.61–3.86 Å
Yb ×4 at 0.4728 0.7500 0.2980; neighbours 5 Tl at 3.32–3.65 Å, 8 Yb at 3.61–3.72 Å
Tl ×4 at 0.7282 0.2500 0.3934; neighbours 10 Yb at 3.16–3.96 Å
Volume 90.6 Å³ per formula unit, formation energy -124 kJ/mol